# Crystal structures of Li6CuB4O10 (computed, from a machine-learned potential, ±14 kJ/mol)

1) P-1, 194.1 Å³ per formula unit, energy above the lowest 4.1 kJ/mol; a = 4.794 Å, b = 9.174 Å, c = 13.809 Å, α = 104.0 °, β = 96.0 °, γ = 94.7 °
   Li: 4 to 5 O at 1.87–2.39 Å
   Cu: 4 O at 1.90–1.99 Å
   B: 3 O at 1.34–1.43 Å
   O: 1 to 2 B at 1.34–1.43 Å, 1 to 4 Li at 1.87–2.39 Å, 0 to 1 Cu at 1.90–1.99 Å

2) P1, 191.7 Å³ per formula unit, energy above the lowest 64.5 kJ/mol; a = 4.664 Å, b = 6.226 Å, c = 7.168 Å, α = 81.3 °, β = 71.6 °, γ = 77.0 °
   Li: 4 to 5 O at 1.85–2.35 Å
   Cu: 4 O at 1.89–2.00 Å
   B: 3 O at 1.34–1.44 Å
   O: 1 to 2 B at 1.34–1.44 Å, 1 to 4 Li at 1.85–2.35 Å, 0 to 1 Cu at 1.89–2.00 Å

3) P-1, 196.2 Å³ per formula unit, energy above the lowest 0.0 kJ/mol; a = 3.273 Å, b = 6.638 Å, c = 9.219 Å, α = 78.8 °, β = 90.0 °, γ = 86.9 °
   Li: 4 to 5 O at 1.88–2.43 Å
   Cu: 4 O at 1.95 Å
   B: 3 O at 1.34–1.43 Å
   O: 1 to 2 B at 1.34–1.43 Å, 1 to 4 Li at 1.88–2.43 Å, 0 to 1 Cu at 1.95 Å

* * *

# Crystal structures of Na3B2PO5F4 (±7 meV/atom)

A) P2_1/c, 166.2 Å³ per formula unit, energy above the lowest 0 meV/atom
   Na: 3 to 5 F at 2.26–2.82 Å, 3 to 5 O at 2.26–3.04 Å
   B: 2 F at 1.41–1.45 Å, 2 O at 1.41–1.47 Å
   P: 4 O at 1.49–1.59 Å
   O: 0 to 2 B at 1.41–1.47 Å, 0 to 1 P at 1.49–1.59 Å, 1 to 4 Na at 2.26–3.04 Å
   F: 1 B at 1.41–1.45 Å, 2 to 4 Na at 2.26–2.82 Å

B) Ama2, 182.0 Å³ per formula unit, energy above the lowest 9 meV/atom
   Na: 4 O at 2.29–2.57 Å, 2 to 4 F at 2.27–2.68 Å
   B: 2 O at 1.41–1.48 Å, 2 F at 1.42 Å
   P: 4 O at 1.49–1.58 Å
   O: 0 to 2 B at 1.41–1.48 Å, 2 to 3 Na at 2.29–2.57 Å, 0 to 1 P at 1.49–1.58 Å
   F: 1 B at 1.42 Å, 2 to 3 Na at 2.27–2.68 Å

* * *

# Mixtures of solids and their lowest-energy products at 0 K

BF3 + Pu ⟶ B + PuF3   -4.33 ± 0.1 eV
PbCl4 + 2 EuCl2 ⟶ 2 EuCl3 + PbCl2   -2.26 ± 0.08 eV
3 WO2 + 3 Ir ⟶ WIr3 + 2 WO3   -0.60 ± 0.2 eV
CO2 + 2 Sr ⟶ C + 2 SrO   -7.87 ± 0.1 eV
9 SiI4 + 12 In ⟶ 5 Si + 12 InI2 + 4 SiI3   -8.60 ± 0.8 eV
PbF4 + ZnF2 ⟶ ZnPbF6   -0.28 ± 0.06 eV

* * *

2 BF3 + BaF2 ⟶ BaB2F8   -46 ± 1.8 kcal/mol
Sb2Se3 + Ga2Se3: no products of lower energy found
WTe2 + Pu ⟶ W + PuTe2   -78 ± 4 kcal/mol
2 V2O5 + Os ⟶ OsO2 + 4 VO2   -8 ± 7 kcal/mol
PI3 + BI3 ⟶ 3 I2 + BP   -8 ± 4 kcal/mol
HgF2 + ScF3: no products of lower energy found
RbCl + Co: no products of lower energy found
V2O5 + Tc2O7: no products of lower energy found
NiF2 + CeF3: no products of lower energy found
Gd2Te3 + Hg: no products of lower energy found

* * *

4 BF3 + 3 Hf → 4 B + 3 HfF4   -1147 ± 40 kJ/mol
SnCl2 + Tc: no products of lower energy found

* * *

# Relaxed crystal structures (±5 kJ/mol per atom)

### Li2B6O9F2
Space group Cc (No. 9), 76 atoms in the conventional cell
Cell: a = 4.788 Å, b = 16.113 Å, c = 9.962 Å, β = 91.74 °
Li ×4 at 0.1206 0.9647 0.3799
Li ×4 at 0.2000 0.7462 0.5506
B ×4 at 0.6574 0.8691 0.4828
B ×4 at 0.8660 0.9667 0.6452
B ×4 at 0.1047 0.6480 0.2226
B ×4 at 0.8496 0.7574 0.3416
B ×4 at 0.9613 0.6639 0.7554
B ×4 at 0.6118 0.5959 0.5864
O ×4 at 0.4601 0.8831 0.3688
O ×4 at 0.8098 0.9454 0.5150
O ×4 at 0.2789 0.5825 0.2487
O ×4 at 0.0480 0.6980 0.3295
O ×4 at 0.9994 0.6628 0.0963
O ×4 at 0.8717 0.8066 0.4506
O ×4 at 0.6419 0.7681 0.2460
O ×4 at 0.8001 0.6546 0.6455
O ×4 at 0.5170 0.5349 0.6832
F ×4 at 0.7428 0.5553 0.4790
F ×4 at 0.3824 0.6407 0.5323
Volume 192.1 Å³ per formula unit, formation energy -5127 kJ/mol

---

### RbCaMg6
Space group Amm2 (No. 38), 16 atoms in the conventional cell
Cell: a = 5.505 Å, b = 7.370 Å, c = 11.738 Å
Rb ×2 at 0.5000 0.5000 0.1305
Ca ×2 at 0.0000 0.5000 0.3363
Mg ×4 at 0.0000 0.7938 0.0908
Mg ×2 at 0.0000 0.5000 0.8568
Mg ×4 at 0.5000 0.7776 0.9073
Mg ×2 at 0.5000 0.5000 0.6803
Volume 238.1 Å³ per formula unit, formation energy 162 kJ/mol

---

### Li8Mn7CrP12O48
Space group P1 (No. 1), 76 atoms in the conventional cell
Cell: a = 8.244 Å, b = 8.446 Å, c = 11.838 Å, α = 89.86 °, β = 89.35 °, γ = 89.51 °
Li: neighbours 4 to 5 O at 1.85–2.45 Å
Mn: neighbours 6 O at 1.82–2.27 Å
Cr: neighbours 6 O at 1.90–1.98 Å
P: neighbours 4 O at 1.49–1.56 Å
O: neighbours 1 P at 1.49–1.56 Å, 0 to 1 Mn at 1.82–2.27 Å, 0 to 1 Li at 1.85–2.45 Å, 0 to 1 Cr at 1.90–1.98 Å
Volume 824.1 Å³ per formula unit, formation energy -17517 kJ/mol

---

### KNdP4O12
Space group C2/c (No. 15), 72 atoms in the conventional cell
Cell: a = 7.833 Å, b = 12.315 Å, c = 10.580 Å, β = 110.43 °
K ×4 at 0.5000 0.6824 0.7500
Nd ×4 at 0.0000 0.8801 0.7500
P ×8 at 0.7153 0.0215 0.4389
P ×8 at 0.0408 0.6721 0.0019
O ×8 at 0.4100 0.8742 0.5765
O ×8 at 0.7104 0.7967 0.6133
O ×8 at 0.0633 0.7573 0.5934
O ×8 at 0.7195 0.4780 0.6761
O ×8 at 0.8460 0.9855 0.0797
O ×8 at 0.0681 0.5739 0.9146
Volume 239.1 Å³ per formula unit, formation energy -4820 kJ/mol

---

### Ag4Al3Si3IO12
Space group P-43n (No. 218), 46 atoms in the conventional cell
Cell: a = 8.932 Å
Al ×6 at 0.7500 0.5000 0.0000
Si ×6 at 0.7500 0.0000 0.5000
Ag ×8 at 0.6766 0.6766 0.6766
I ×2 at 0.5000 0.5000 0.5000
O ×24 at 0.6390 0.6492 0.9413
Volume 356.2 Å³ per formula unit, formation energy -5491 kJ/mol

---

### YScZn2
Space group Fm-3m (No. 225), 16 atoms in the conventional cell
Cell: a = 6.905 Å
Y ×4 at 0.0000 0.0000 0.0000
Sc ×4 at 0.5000 0.0000 0.0000
Zn ×8 at 0.2500 0.2500 0.2500
Volume 82.3 Å³ per formula unit, formation energy -138 kJ/mol

* * *

# Median bond lengths in relaxed crystals

| bond | neighbours | average length, median (Å) | average length, middle 80% (Å) | crystals | example |
| --- | --- | --- | --- | --- | --- |
| B–F | 3 | 1.31 | 1.31–1.31 | 6 | BF3 |
| B–F | 4 | 1.40 | 1.39–1.40 | 71 | Ru3H6BC6O19F4 |

* * *

# Mixtures of solids and their lowest-energy products at 0 K

BF3 + BiF3: no products of lower energy found
5 TlI + 2 Pr -> 5 Tl + Pr2I5   -463 ± 20 kJ/mol

* * *

BF3 + XeF2: no products of lower energy found

PrCl3 + SnCl4: no products of lower energy found

BeBr2 + AsBr3: no products of lower energy found

SnCl4 + TcCl4: no products of lower energy found

10 CrTe3 + 21 IrTe2 = 2 Cr5Te8 + 7 Ir3Te8
Formation energies (kcal/mol): CrTe3 -21.26; IrTe2 -22.55; Cr5Te8 -105.13; Ir3Te8 -75.37.
ΔE = 2×(-105.13) + 7×(-75.37) − 10×(-21.26) − 21×(-22.55) ≈ -52 ± 30 kcal/mol

NaCl + Dy: no products of lower energy found

CeCl3 + BCl3: no products of lower energy found

RbCl + Sc: no products of lower energy found

* * *

BF3 + TaF5: no products of lower energy found
LuCl3 + CaCl2: no products of lower energy found
2 CrCl3 + Cd → CdCl2 + 2 CrCl2   -95 ± 17 kJ/mol
PdF4 + 4 Li → Pd + 4 LiF   -1932 ± 17 kJ/mol
GdN + Pr: no products of lower energy found
2 Dy2S3 + 3 Hf → 4 DyS + Hf2S + HfS   -144 ± 40 kJ/mol
LuBr3 + Nb: no products of lower energy found
In2S3 + TiS2: no products of lower energy found